## Crystal structures (calculated, from a machine-learned potential, ±0.03 eV/atom)

### NaV2O4
Space group P2_1/m (No. 11), 28 atoms in the conventional cell
Cell: a = 4.952 Å, b = 5.906 Å, c = 11.236 Å, β = 90.17 °
Na ×2 at 0.5305 0.7500 0.7499; neighbours 6 O at 2.35–2.48 Å
Na ×2 at 0.8451 0.7500 0.2499; neighbours 6 O at 2.37–2.49 Å
V ×2 at 0.5153 0.2500 0.9902; neighbours 6 O at 1.81–2.00 Å, 2 V at 2.82 Å
V ×2 at 0.0000 0.5000 0.5000; neighbours 6 O at 1.97–2.04 Å, 2 V at 2.82 Å
V ×2 at 0.5157 0.2500 0.5099; neighbours 6 O at 1.81–1.99 Å, 2 V at 2.82 Å
V ×2 at 0.0000 0.0000 0.0000; neighbours 6 O at 1.97–2.04 Å, 2 V at 2.82 Å
O ×2 at 0.8226 0.2500 0.5980; neighbours 3 V at 1.81–2.04 Å, 1 Na at 2.37 Å
O ×2 at 0.8208 0.2500 0.9020; neighbours 3 V at 1.81–2.04 Å, 1 Na at 2.38 Å
O ×2 at 0.8190 0.7500 0.5834; neighbours 3 V at 1.96 Å, 1 Na at 2.36 Å
O ×2 at 0.8174 0.7500 0.9166; neighbours 3 V at 1.95 Å, 1 Na at 2.35 Å
O ×4 at 0.6639 0.0045 0.0936; neighbours 3 V at 1.97–2.00 Å, 2 Na at 2.48 Å
O ×4 at 0.6632 0.0058 0.4064; neighbours 3 V at 1.97–1.99 Å, 2 Na at 2.46–2.49 Å
Volume 82.2 Å³ per formula unit, formation energy −2.429 eV/atom

---

### Na5VO5
Space group C2/c (No. 15), 44 atoms in the conventional cell
Cell: a = 6.135 Å, b = 9.844 Å, c = 9.836 Å, β = 107.51 °
Na ×8 at 0.8224 0.8483 0.9185; neighbours 4 O at 2.24–2.39 Å
Na ×8 at 0.6720 0.8855 0.5516; neighbours 5 O at 2.25–2.48 Å
Na ×4 at 0.5000 0.1662 0.7500; neighbours 5 O at 2.22–2.44 Å
V ×4 at 0.5000 0.5921 0.7500; neighbours 5 O at 1.76–1.92 Å
O ×8 at 0.6226 0.6671 0.6235; neighbours 1 V at 1.79 Å, 4 Na at 2.27–2.48 Å
O ×8 at 0.2934 0.1070 0.8909; neighbours 1 V at 1.92 Å, 5 Na at 2.22–2.39 Å
O ×4 at 0.5000 0.4138 0.7500; neighbours 1 V at 1.76 Å, 5 Na at 2.33–2.44 Å
Volume 141.6 Å³ per formula unit, formation energy −1.997 eV/atom

---

### Na6V2O7
Space group Pc (No. 7), 30 atoms in the conventional cell
Cell: a = 5.818 Å, b = 8.466 Å, c = 9.983 Å, β = 121.52 °
Na ×2 at 0.5647 0.0288 0.6996; neighbours 5 O at 2.33–2.64 Å
Na ×2 at 0.8984 0.9013 0.0377; neighbours 5 O at 2.26–2.53 Å
Na ×2 at 0.2073 0.7569 0.4455; neighbours 5 O at 2.26–2.64 Å
Na ×2 at 0.7790 0.2583 0.0512; neighbours 5 O at 2.27–2.66 Å
Na ×2 at 0.4203 0.5292 0.7976; neighbours 5 O at 2.33–2.64 Å
Na ×2 at 0.0888 0.3993 0.4610; neighbours 5 O at 2.26–2.53 Å
V ×2 at 0.2657 0.1064 0.3432; neighbours 4 O at 1.75–1.87 Å
V ×2 at 0.7212 0.6071 0.1551; neighbours 4 O at 1.75–1.87 Å
O ×2 at 0.7956 0.3809 0.8499; neighbours 1 V at 1.76 Å, 4 Na at 2.31–2.37 Å
O ×2 at 0.4940 0.2476 0.5017; neighbours 2 V at 1.87 Å, 4 Na at 2.52–2.64 Å
O ×2 at 0.5005 0.5563 0.5706; neighbours 1 V at 1.77 Å, 5 Na at 2.26–2.62 Å
O ×2 at 0.0298 0.6324 0.1660; neighbours 1 V at 1.75 Å, 4 Na at 2.26–2.64 Å
O ×2 at 0.9567 0.1303 0.3321; neighbours 1 V at 1.75 Å, 4 Na at 2.26–2.66 Å
O ×2 at 0.4849 0.0581 0.9244; neighbours 1 V at 1.77 Å, 5 Na at 2.27–2.64 Å
O ×2 at 0.1928 0.8770 0.6490; neighbours 1 V at 1.76 Å, 4 Na at 2.31–2.39 Å
Volume 209.6 Å³ per formula unit, formation energy −2.101 eV/atom

---

### NaV2O5
Space group Pmn2_1 (No. 31), 16 atoms in the conventional cell
Cell: a = 3.609 Å, b = 4.755 Å, c = 11.242 Å
Na ×2 at 0.0000 0.8549 0.0055; neighbours 8 O at 2.41–2.63 Å
V ×2 at 0.5000 0.3854 0.1531; neighbours 5 O at 1.62–1.97 Å
V ×2 at 0.0000 0.6052 0.3484; neighbours 5 O at 1.61–1.97 Å
O ×2 at 0.5000 0.5200 0.9952; neighbours 2 V at 1.75–1.89 Å, 2 Na at 2.41 Å
O ×2 at 0.0000 0.5101 0.8225; neighbours 3 V at 1.91–1.97 Å, 1 Na at 2.63 Å
O ×2 at 0.0000 0.5148 0.1773; neighbours 3 V at 1.93–1.97 Å, 1 Na at 2.52 Å
O ×2 at 0.5000 0.0584 0.8637; neighbours 1 V at 1.61 Å, 2 Na at 2.60 Å
O ×2 at 0.5000 0.0481 0.1343; neighbours 1 V at 1.62 Å, 2 Na at 2.49 Å
Volume 96.5 Å³ per formula unit, formation energy −2.457 eV/atom

---

### NaV2O5
Space group C2/c (No. 15), 128 atoms in the conventional cell
Cell: a = 7.195 Å, b = 19.028 Å, c = 11.841 Å, β = 107.59 °
Na ×4 at 0.0000 0.0361 0.2500; neighbours 8 O at 2.41–2.57 Å
Na ×4 at 0.5000 0.7145 0.7500; neighbours 8 O at 2.39–2.62 Å
Na ×4 at 0.5000 0.0356 0.2500; neighbours 8 O at 2.39–2.61 Å
Na ×4 at 0.0000 0.7136 0.7500; neighbours 8 O at 2.41–2.56 Å
V ×8 at 0.1758 0.5999 0.6011; neighbours 5 O at 1.61–2.00 Å
V ×8 at 0.8236 0.8508 0.8983; neighbours 5 O at 1.61–1.99 Å
V ×8 at 0.3280 0.8445 0.9056; neighbours 5 O at 1.62–1.96 Å
V ×8 at 0.6726 0.5955 0.5946; neighbours 5 O at 1.62–1.96 Å
O ×8 at 0.8187 0.7664 0.8855; neighbours 1 V at 1.61 Å, 2 Na at 2.56 Å
O ×8 at 0.6791 0.9844 0.1150; neighbours 1 V at 1.61 Å, 2 Na at 2.53–2.57 Å
O ×8 at 0.6830 0.7605 0.6155; neighbours 1 V at 1.62 Å, 2 Na at 2.51 Å
O ×8 at 0.7515 0.8696 0.2467; neighbours 2 V at 1.74–1.91 Å, 2 Na at 2.39–2.41 Å
O ×8 at 0.4089 0.8775 0.5715; neighbours 3 V at 1.88–2.00 Å, 1 Na at 2.61 Å
O ×8 at 0.9142 0.8793 0.5741; neighbours 3 V at 1.89–1.96 Å, 1 Na at 2.56 Å
O ×8 at 0.4078 0.6268 0.5709; neighbours 3 V at 1.88–1.99 Å, 1 Na at 2.62 Å
O ×8 at 0.5847 0.8700 0.4258; neighbours 3 V at 1.89–1.96 Å, 1 Na at 2.54 Å
O ×8 at 0.7512 0.6196 0.2479; neighbours 2 V at 1.74–1.91 Å, 2 Na at 2.39–2.41 Å
O ×8 at 0.8144 0.0114 0.8852; neighbours 1 V at 1.62 Å, 2 Na at 2.51–2.54 Å
Volume 96.6 Å³ per formula unit, formation energy −2.461 eV/atom

---

### Na2VO3
Space group Cmc2_1 (No. 36), 24 atoms in the conventional cell
Cell: a = 10.900 Å, b = 6.284 Å, c = 4.818 Å
Na ×8 at 0.6661 0.6645 0.9944; neighbours 5 O at 2.30–2.52 Å
V ×4 at 0.0000 0.6698 0.9576; neighbours 4 O at 1.73–1.88 Å
O ×4 at 0.5000 0.1158 0.5735; neighbours 2 V at 1.88 Å, 2 Na at 2.31 Å
O ×8 at 0.6381 0.2995 0.0111; neighbours 1 V at 1.73 Å, 4 Na at 2.30–2.52 Å
Volume 82.5 Å³ per formula unit, formation energy −2.273 eV/atom


## Crystal structure (±0.03 eV per atom)

### Na2VO3
Space group Fdd2 (No. 43), 96 atoms in the conventional cell
Cell: a = 6.346 Å, b = 18.195 Å, c = 8.816 Å
Na ×16; neighbours 6 O at 2.23–2.49 Å
Na ×16; neighbours 6 O at 2.21–2.41 Å
V ×16; neighbours 6 O at 1.80–2.25 Å
O ×16; neighbours 2 V at 1.86–2.10 Å, 4 Na at 2.27–2.41 Å
O ×16; neighbours 2 V at 1.97 Å, 4 Na at 2.21–2.49 Å
O ×16; neighbours 2 V at 1.80–2.25 Å, 4 Na at 2.23–2.39 Å
Volume 63.6 Å³ per formula unit, formation energy -13.50 eV per formula unit